Relaxed crystal structure (computed, machine-learned potential, ±0.04 eV per atom)

KU2SO12
Space group C2/m (No. 12), 64 atoms in the conventional cell
Cell: a = 8.700 Å, b = 13.813 Å, c = 8.689 Å, β = 104.03 °
K ×4 at 0.9084 0.5000 0.2214
U ×8 at 0.1722 0.7299 0.1735
S ×4 at 0.5000 0.7645 0.5000
O ×8 at 0.3711 0.7021 0.4134
O ×4 at 0.5553 0.5000 0.9694
O ×8 at 0.6578 0.1024 0.1332
O ×4 at 0.7869 0.0000 0.5203
O ×8 at 0.0536 0.6725 0.3860
O ×8 at 0.6845 0.3552 0.2285
O ×8 at 0.8956 0.7525 0.0875
Volume 253.3 Å³ per formula unit, formation energy -33.06 eV per formula unit